Relaxed crystal structures (calculated, machine-learned potential, ±1.2 kcal/mol per atom)

### K4Cu4Cl10O
Space group C2/c (No. 15), 76 atoms in the conventional cell
Cell: a = 14.535 Å, b = 14.789 Å, c = 8.804 Å, β = 104.64 °
K ×8 at 0.8711 0.4256 0.8684; neighbours 9 Cl at 3.12–3.76 Å
K ×8 at 0.3408 0.3727 0.1202; neighbours 9 Cl at 3.02–3.96 Å
Cu ×8 at 0.0933 0.8586 0.8879; neighbours 1 O at 1.93 Å, 4 Cl at 2.24–2.50 Å
Cu ×8 at 0.9376 0.7079 0.8690; neighbours 1 O at 1.91 Å, 4 Cl at 2.24–2.41 Å
Cl ×8 at 0.7078 0.4401 0.0491; neighbours 1 Cu at 2.24 Å, 4 K at 3.14–3.76 Å
Cl ×4 at 0.0000 0.9809 0.7500; neighbours 2 Cu at 2.40 Å, 2 K at 3.16 Å
Cl ×8 at 0.1982 0.2045 0.2282; neighbours 2 Cu at 2.34–2.50 Å, 3 K at 3.16–3.52 Å
Cl ×8 at 0.8780 0.3838 0.5226; neighbours 1 Cu at 2.24 Å, 5 K at 3.11–3.96 Å
Cl ×8 at 0.0514 0.7751 0.0878; neighbours 2 Cu at 2.35–2.41 Å, 3 K at 3.02–3.46 Å
Cl ×4 at 0.0000 0.4162 0.2500; neighbours 2 Cu at 2.40 Å, 4 K at 3.33–3.41 Å
O ×4 at 0.0000 0.2164 0.2500; neighbours 4 Cu at 1.91–1.93 Å
Volume 457.7 Å³ per formula unit, formation energy -622 kcal/mol

---

### LaGaO3
Space group Pnma (No. 62), 20 atoms in the conventional cell
Cell: a = 5.473 Å, b = 7.746 Å, c = 5.499 Å
La ×4 at 0.0220 0.2500 0.5053; neighbours 12 O at 2.41–3.15 Å
Ga ×4 at 0.0000 0.0000 0.0000; neighbours 6 O at 1.97 Å
O ×8 at 0.2255 0.9635 0.2740; neighbours 2 Ga at 1.97 Å, 4 La at 2.46–3.15 Å
O ×4 at 0.0084 0.7500 0.9320; neighbours 2 Ga at 1.97 Å, 4 La at 2.41–3.10 Å
Volume 58.3 Å³ per formula unit, formation energy -356 kcal/mol

---

### BaCuLaRuO6
Space group I-4 (No. 82), 20 atoms in the conventional cell
Cell: a = 5.436 Å, c = 8.446 Å
Ba ×2 at 0.0000 0.0000 0.0000; neighbours 12 O at 2.72–3.03 Å
La ×2 at 0.0000 0.0000 0.5000; neighbours 12 O at 2.49–3.23 Å
Cu ×2 at 0.0000 0.5000 0.2500; neighbours 6 O at 1.98–2.28 Å
Ru ×2 at 0.5000 0.0000 0.2500; neighbours 6 O at 1.94 Å
O ×4 at 0.5000 0.0000 0.4800; neighbours 1 Ru at 1.94 Å, 1 Cu at 2.28 Å, 2 Ba at 2.72 Å, 2 La at 2.72 Å
O ×8 at 0.2012 0.1983 0.2673; neighbours 1 Ru at 1.96 Å, 1 Cu at 1.98 Å, 2 La at 2.49–3.23 Å, 2 Ba at 2.73–3.03 Å
Volume 124.8 Å³ per formula unit, formation energy -493 kcal/mol

---

### LiPtN
Space group P-6m2 (No. 187), 3 atoms in the conventional cell
Cell: a = 3.639 Å, c = 3.684 Å
Li ×1 at 0.0000 0.0000 0.5000; neighbours 3 N at 2.10 Å
Pt ×1 at 0.6667 0.3333 0.0000; neighbours 2 N at 1.84 Å
N ×1 at 0.6667 0.3333 0.5000; neighbours 2 Pt at 1.84 Å, 3 Li at 2.10 Å
Volume 42.3 Å³ per formula unit, formation energy 6 kcal/mol